Relaxed crystal structures (calculated, machine-learned potential, ±0.03 eV per atom)

### CeRh2O5
Space group Pnma (No. 62), 32 atoms in the conventional cell
Cell: a = 7.128 Å, b = 9.786 Å, c = 5.097 Å
Ce ×4; neighbours 11 O at 2.19–3.32 Å
Rh ×8; neighbours 6 O at 2.00–2.08 Å
O ×8; neighbours 3 Rh at 2.01–2.05 Å, 2 Ce at 2.37–3.31 Å
O ×8; neighbours 2 Rh at 2.00 Å, 2 Ce at 2.25–2.41 Å
O ×4; neighbours 2 Rh at 2.08 Å, 3 Ce at 2.19–3.32 Å
Volume 88.9 Å³ per formula unit, formation energy -15.67 eV per formula unit

---

### AgCrHfS4
Space group P2_1/m (No. 11), 14 atoms in the conventional cell
Cell: a = 6.125 Å, b = 3.560 Å, c = 12.623 Å, β = 92.04 °
Hf ×2; neighbours 6 S at 2.52–2.55 Å
Cr ×2; neighbours 6 S at 2.38–2.46 Å
Ag ×2; neighbours 6 S at 2.59–2.92 Å
S ×2; neighbours 3 Cr at 2.38–2.43 Å, 1 Ag at 2.59 Å
S ×2; neighbours 3 Hf at 2.53–2.55 Å, 1 Ag at 2.61 Å
S ×2; neighbours 3 Cr at 2.42–2.46 Å, 2 Ag at 2.63 Å
S ×2; neighbours 3 Hf at 2.52–2.54 Å, 2 Ag at 2.92 Å
Volume 137.5 Å³ per formula unit, formation energy -7.34 eV per formula unit